# Median bond lengths in relaxed crystals (calculated, from a machine-learned potential)

bond      neighbours  average length, median (Å)  average length, middle 80% (Å)  crystals  example
Hg(II)–S  4           2.55                        2.50–2.61                       13        K6HgS4

# Mixtures of solids and their lowest-energy products at 0 K

3 HgS + 2 Ac ⟶ 3 Hg + Ac2S3
Formation energies (kJ/mol): HgS -48.6; Ac 0.0; Hg 0.0; Ac2S3 -1199.6.
ΔE = 3×(0.0) + 1×(-1199.6) − 3×(-48.6) − 2×(0.0) ≈ -1054 ± 70 kJ/mol

Bi2Te3 + 5 PdTe ⟶ 3 PdTe2 + 2 PdBiTe
Formation energies (kJ/mol): Bi2Te3 -83.10; PdTe -75.00; PdTe2 -106.44; PdBiTe -109.18.
ΔE = 3×(-106.44) + 2×(-109.18) − 1×(-83.10) − 5×(-75.00) ≈ -80 ± 40 kJ/mol

CaS + Mn: no products of lower energy found

HgS + CeS2: no products of lower energy found

PdF4 + MoF6: no products of lower energy found